## Relaxed crystal structures (calculated, from a machine-learned potential, ±0.03 eV per atom)

### MgCr2P2O8
Space group P-1 (No. 2), 52 atoms in the conventional cell
Cell: a = 4.964 Å, b = 8.938 Å, c = 14.065 Å, α = 90.88 °, β = 96.86 °, γ = 105.33 °
Mg ×2 at 0.7550 0.3410 0.6200
Mg ×2 at 0.3292 0.1710 0.8759
Cr ×2 at 0.8968 0.7333 0.5344
Cr ×2 at 0.1460 0.7699 0.9740
Cr ×1 at 0.5000 0.0000 0.5000
Cr ×2 at 0.8927 0.2298 0.2375
Cr ×1 at 0.5000 0.5000 0.0000
P ×2 at 0.1256 0.0739 0.6440
P ×2 at 0.7325 0.9233 0.8869
P ×2 at 0.6385 0.4261 0.3917
P ×2 at 0.0700 0.5678 0.1438
O ×2 at 0.5946 0.8686 0.3984
O ×2 at 0.1635 0.4110 0.5786
O ×2 at 0.1938 0.3804 0.8951
O ×2 at 0.6601 0.8186 0.9720
O ×2 at 0.0994 0.8870 0.4325
O ×2 at 0.5605 0.8652 0.7937
O ×2 at 0.3433 0.6903 0.5295
O ×2 at 0.3308 0.4386 0.3830
O ×2 at 0.7032 0.0869 0.9115
O ×2 at 0.9561 0.1058 0.3548
O ×2 at 0.2119 0.6409 0.2383
O ×2 at 0.0531 0.9312 0.8794
O ×2 at 0.1488 0.1479 0.7414
O ×2 at 0.0030 0.6115 0.8634
O ×2 at 0.7236 0.3802 0.9342
O ×2 at 0.7379 0.3802 0.3021
Volume 149.2 Å³ per formula unit, formation energy -32.52 eV per formula unit

---

### K3Sb2N2O6F7
Space group C2/m (No. 12), 40 atoms in the conventional cell
Cell: a = 14.876 Å, b = 5.570 Å, c = 7.048 Å, β = 91.94 °
K ×4 at 0.7826 0.0000 0.7591
K ×2 at 0.5000 0.0000 0.0000
Sb ×4 at 0.5973 0.5000 0.7479
N ×4 at 0.9093 0.5000 0.5755
O ×4 at 0.8911 0.5000 0.3998
O ×8 at 0.5808 0.8056 0.3387
F ×8 at 0.8497 0.7641 0.0800
F ×4 at 0.7837 0.0000 0.3682
F ×2 at 0.0000 0.0000 0.0000
Volume 291.8 Å³ per formula unit, formation energy -36.63 eV per formula unit

---

### BaMgMn4O8
Space group P-31m (No. 162), 14 atoms in the conventional cell
Cell: a = 5.352 Å, c = 7.101 Å
Ba ×1 at 0.0000 0.0000 0.0000
Mg ×1 at 0.0000 0.0000 0.5000
Mn ×4 at 0.3333 0.6667 0.7391
O ×6 at 0.3130 0.3130 0.6791
O ×2 at 0.3333 0.6667 0.0000
Volume 176.2 Å³ per formula unit, formation energy -29.99 eV per formula unit

---

### ZnNi2O4
Space group Imma (No. 74), 28 atoms in the conventional cell
Cell: a = 5.745 Å, b = 5.899 Å, c = 8.198 Å
Zn ×4 at 0.5000 0.0000 0.5000
Ni ×4 at 0.0000 0.7500 0.6178
Ni ×4 at 0.7500 0.7500 0.2500
O ×8 at 0.7618 0.7500 0.0208
O ×8 at 0.0000 0.5339 0.2572
Volume 69.5 Å³ per formula unit, formation energy -8.03 eV per formula unit

* * *

## Reactions of BaO with oxides of group 5 (±0.15 eV)

V: reaction V2O5 + BaO ⟶ BaV2O6; reaction energy per formula unit formed -2.58 eV. Nb: reaction Nb2O5 + BaO ⟶ BaNb2O6; reaction energy per formula unit formed -2.34 eV. Ta: reaction Ta2O5 + BaO ⟶ BaTa2O6; reaction energy per formula unit formed -2.25 eV.

* * *

## Reactions of Lu2O3 with oxides of the alkaline earth metals (±0.12 eV)

- Ca: reaction CaO + Lu2O3 → CaLu2O4, reaction energy per formula unit formed 0.23 eV
- Sr: reaction SrO + Lu2O3 → SrLu2O4, reaction energy per formula unit formed -0.19 eV
- Ba: reaction BaO + Lu2O3 → BaLu2O4, reaction energy per formula unit formed -0.24 eV